Relaxed crystal structure (computed, from a machine-learned potential, ±5 kJ/mol per atom)

### Sc6Sn5
Space group Ibam (No. 72), 44 atoms in the conventional cell
Cell: a = 8.786 Å, b = 18.929 Å, c = 6.024 Å
Sc ×8 at 0.0000 0.3067 0.7500; neighbours 6 Sn at 2.88–3.07 Å, 8 Sc at 3.01–3.83 Å
Sc ×8 at 0.2395 0.4379 0.5000; neighbours 7 Sn at 2.82–3.27 Å, 8 Sc at 3.59–4.06 Å
Sc ×8 at 0.1147 0.1416 0.5000; neighbours 7 Sn at 2.86–3.35 Å, 10 Sc at 3.60–4.06 Å
Sn ×8 at 0.3030 0.2913 0.5000; neighbours 9 Sc at 2.83–3.35 Å
Sn ×4 at 0.0000 0.0000 0.7500; neighbours 8 Sc at 2.98–3.24 Å, 2 Sn at 3.01 Å
Sn ×8 at 0.4036 0.0716 0.5000; neighbours 7 Sc at 2.82–3.27 Å, 3 Sn at 3.19–3.46 Å
Volume 250.4 Å³ per formula unit, formation energy -790 kJ/mol

Crystal structures of ScNiSn (±1.9 kJ/mol)

A) P-62m, 52.2 Å³ per formula unit, energy above the lowest 1.1 kJ/mol
   Sc: 5 Ni at 2.82 Å, 6 Sn at 2.97–3.07 Å, 6 Sc at 3.53–3.81 Å
   Ni: 6 Sn at 2.62 Å, 3 Sc at 2.83 Å
   Ni: 3 Sn at 2.64 Å, 6 Sc at 2.82 Å
   Sn: 4 Ni at 2.62–2.64 Å, 6 Sc at 2.97–3.07 Å, 2 Sn at 3.35 Å
B) Pnma, 53.4 Å³ per formula unit, energy above the lowest 0.0 kJ/mol
   Sc: 6 Ni at 2.89–3.13 Å, 6 Sn at 2.98–3.09 Å, 4 Sc at 3.36–3.81 Å
   Ni: 4 Sn at 2.51–2.69 Å, 6 Sc at 2.89–3.13 Å
   Sn: 4 Ni at 2.51–2.69 Å, 6 Sc at 2.98–3.09 Å

Crystal structures of ScSn3 (±7 meV/atom)

a) P6_3/mmc, 95.4 Å³ per formula unit, energy above the lowest 21 meV/atom; a = 6.240 Å, c = 5.661 Å
   Sc (0.667, 0.333, 0.250): 12 Sn at 3.12–3.34 Å
   Sn (0.337, 0.168, 0.750): 8 Sn at 3.09–3.37 Å, 4 Sc at 3.12–3.34 Å

b) I4/mmm, 94.6 Å³ per formula unit, energy above the lowest 0 meV/atom; a = 4.332 Å, c = 10.082 Å
   Sc (0.000, 0.000, 0.000): 12 Sn at 3.06–3.32 Å
   Sn (0.500, 0.000, 0.750): 8 Sn at 3.06–3.32 Å, 4 Sc at 3.32 Å
   Sn (0.500, 0.500, 0.000): 4 Sc at 3.06 Å, 8 Sn at 3.32 Å

Relaxed crystal structures (±1.2 kcal/mol per atom)

ScSn
Space group C2/m (No. 12), 4 atoms in the conventional cell
Cell: a = 5.271 Å, b = 4.298 Å, c = 4.135 Å, β = 101.80 °
Sc ×2 at 0.5000 0.0000 0.0000; neighbours 8 Sn at 2.98–3.67 Å, 6 Sc at 3.40–4.13 Å
Sn ×2 at 0.0000 0.0000 0.5000; neighbours 8 Sc at 2.98–3.67 Å, 4 Sn at 3.40 Å
Volume 45.8 Å³ per formula unit, formation energy -28 kcal/mol

Sc3Sn
Space group P6_3/mmc (No. 194), 8 atoms in the conventional cell
Cell: a = 6.382 Å, c = 5.082 Å
Sc ×6 at 0.3366 0.1683 0.7500; neighbours 4 Sn at 3.13–3.19 Å, 8 Sc at 3.15–3.22 Å
Sn ×2 at 0.6667 0.3333 0.2500; neighbours 12 Sc at 3.13–3.19 Å
Volume 89.6 Å³ per formula unit, formation energy -44 kcal/mol

Sc5Sn3
Space group P6_3/mcm (No. 193), 16 atoms in the conventional cell
Cell: a = 8.364 Å, c = 6.036 Å
Sc ×4 at 0.3333 0.6667 0.5000; neighbours 6 Sn at 2.98 Å, 8 Sc at 3.02–3.61 Å
Sc ×6 at 0.7646 0.0000 0.7500; neighbours 5 Sn at 2.88–3.30 Å, 10 Sc at 3.41–3.61 Å
Sn ×6 at 0.3953 0.0000 0.7500; neighbours 9 Sc at 2.88–3.30 Å
Volume 182.8 Å³ per formula unit, formation energy -142 kcal/mol

Crystal structures of Sc2MnSn (±0.6 kcal/mol)

1) Fm-3m, 81.2 Å³ per formula unit, relative energy 0.0 kcal/mol
   Sc: 4 Sn at 2.98 Å, 4 Mn at 2.98 Å, 6 Sc at 3.44 Å
   Mn: 8 Sc at 2.98 Å, 6 Sn at 3.44 Å
   Sn: 8 Sc at 2.98 Å, 6 Mn at 3.44 Å

2) F-43m, 75.7 Å³ per formula unit, relative energy 11.2 kcal/mol
   Sc: 4 Sc at 2.91 Å, 4 Sn at 2.91 Å, 6 Mn at 3.36 Å
   Sc: 4 Sc at 2.91 Å, 4 Mn at 2.91 Å, 6 Sn at 3.36 Å
   Mn: 10 Sc at 2.91–3.36 Å, 4 Sn at 2.91 Å
   Sn: 4 Mn at 2.91 Å, 10 Sc at 2.91–3.36 Å

Relaxed crystal structures (±0.05 eV per atom)

### ScTaN2
Space group P6_3/mmc (No. 194), 8 atoms in the conventional cell
Cell: a = 3.051 Å, c = 10.552 Å
Sc ×2 at 0.0000 0.0000 0.5000; neighbours 6 N at 2.19 Å
Ta ×2 at 0.6667 0.3333 0.7500; neighbours 6 N at 2.21 Å
N ×4 at 0.6667 0.3333 0.1234; neighbours 3 Sc at 2.19 Å, 3 Ta at 2.21 Å
Volume 42.5 Å³ per formula unit, formation energy -7.19 eV per formula unit

---

### K6CoS4
Space group P6_3mc (No. 186), 22 atoms in the conventional cell
Cell: a = 9.716 Å, c = 7.565 Å
K ×6 at 0.0567 0.5284 0.8654; neighbours 6 S at 3.17–3.62 Å
K ×6 at 0.8530 0.7061 0.0454; neighbours 4 S at 3.09–3.14 Å
Co ×2 at 0.3333 0.6667 0.2508; neighbours 4 S at 2.39 Å
S ×6 at 0.1980 0.3959 0.1525; neighbours 1 Co at 2.40 Å, 7 K at 3.09–3.33 Å
S ×2 at 0.3333 0.6667 0.5666; neighbours 1 Co at 2.39 Å, 9 K at 3.14–3.62 Å
Volume 309.2 Å³ per formula unit, formation energy -12.88 eV per formula unit

---

### SrH8B6O14
Space group P2_1/c (No. 14), 116 atoms in the conventional cell
Cell: a = 9.884 Å, b = 8.121 Å, c = 14.201 Å, β = 114.59 °
Sr ×4 at 0.1921 0.4417 0.1592; neighbours 10 O at 2.57–2.93 Å
B ×4 at 0.8459 0.3481 0.1907; neighbours 4 O at 1.45–1.50 Å
B ×4 at 0.5822 0.3419 0.1890; neighbours 4 O at 1.45–1.52 Å
B ×4 at 0.6255 0.2458 0.0395; neighbours 3 O at 1.36 Å
B ×4 at 0.2202 0.0491 0.1923; neighbours 4 O at 1.45–1.50 Å
B ×4 at 0.4859 0.1106 0.2561; neighbours 3 O at 1.36 Å
B ×4 at 0.0237 0.1166 0.2530; neighbours 3 O at 1.36–1.37 Å
H ×4 at 0.3513 0.8611 0.0771; neighbours 1 O at 0.97 Å
H ×4 at 0.1904 0.3999 0.9437; neighbours 1 O at 0.97 Å
H ×4 at 0.3392 0.3169 0.0203; neighbours 1 O at 0.98 Å
H ×4 at 0.1506 0.0396 0.0393; neighbours 1 O at 0.96 Å
H ×4 at 0.0775 0.7638 0.0561; neighbours 1 O at 0.97 Å
H ×4 at 0.1241 0.6832 0.9785; neighbours 1 O at 0.98 Å
H ×4 at 0.7604 0.8610 0.1046; neighbours 1 O at 0.97 Å
H ×4 at 0.6127 0.8972 0.1112; neighbours 1 O at 0.98 Å
O ×4 at 0.9469 0.4766 0.1874; neighbours 2 B at 1.37–1.46 Å, 1 Sr at 2.63 Å
O ×4 at 0.4775 0.4603 0.1965; neighbours 2 B at 1.37–1.45 Å, 1 Sr at 2.65 Å
O ×4 at 0.4292 0.8293 0.0556; neighbours 1 H at 0.97 Å, 1 B at 1.37 Å
O ×4 at 0.2307 0.3157 0.9962; neighbours 2 H at 0.97 Å, 1 Sr at 2.70 Å
O ×4 at 0.1799 0.9610 0.0952; neighbours 1 H at 0.96 Å, 1 B at 1.45 Å
O ×4 at 0.3974 0.7001 0.2438; neighbours 2 B at 1.36–1.45 Å, 1 Sr at 2.82 Å
O ×4 at 0.3421 0.1626 0.2097; neighbours 2 B at 1.36–1.45 Å, 1 Sr at 2.64 Å
O ×4 at 0.0780 0.7187 0.2366; neighbours 2 B at 1.36–1.45 Å, 1 Sr at 2.93 Å
O ×4 at 0.0972 0.1490 0.1927; neighbours 2 B at 1.36–1.46 Å, 1 Sr at 2.67 Å
O ×4 at 0.7723 0.2845 0.0865; neighbours 2 B at 1.36–1.45 Å
O ×4 at 0.5297 0.2886 0.0815; neighbours 2 B at 1.36–1.46 Å
O ×4 at 0.0661 0.6605 0.0187; neighbours 2 H at 0.97 Å, 2 Sr at 2.57–2.87 Å
O ×4 at 0.7183 0.9259 0.1429; neighbours 2 H at 0.97 Å, 1 Sr at 2.58 Å
O ×4 at 0.7325 0.4248 0.2218; neighbours 3 B at 1.50–1.52 Å
Volume 259.1 Å³ per formula unit, formation energy -62.90 eV per formula unit

---

### LiFeSi2O6
Space group C222_1 (No. 20), 80 atoms in the conventional cell
Cell: a = 10.814 Å, b = 10.957 Å, c = 9.276 Å
Li ×4 at 0.5000 0.6771 0.2500; neighbours 4 O at 1.90–1.99 Å
Li ×4 at 0.3202 0.0000 0.0000; neighbours 4 O at 2.01–2.04 Å
Fe ×8 at 0.4014 0.7174 0.5065; neighbours 4 O at 1.81–1.88 Å
Si ×4 at 0.1057 0.0000 0.5000; neighbours 4 O at 1.61 Å
Si ×8 at 0.2865 0.8907 0.2564; neighbours 4 O at 1.60–1.64 Å
Si ×4 at 0.5000 0.9177 0.7500; neighbours 4 O at 1.59–1.63 Å
O ×8 at 0.7784 0.1337 0.6023; neighbours 1 Si at 1.62 Å, 1 Fe at 1.84 Å, 1 Li at 2.04 Å
O ×8 at 0.5213 0.6087 0.4365; neighbours 1 Si at 1.61 Å, 1 Fe at 1.88 Å, 1 Li at 1.90 Å
O ×8 at 0.3569 0.7744 0.3220; neighbours 1 Si at 1.60 Å, 1 Fe at 1.88 Å, 1 Li at 1.99 Å
O ×8 at 0.1922 0.9483 0.3717; neighbours 2 Si at 1.61 Å
O ×8 at 0.3844 0.9958 0.2037; neighbours 2 Si at 1.63 Å, 1 Li at 2.01 Å
O ×8 at 0.4695 0.8410 0.6089; neighbours 1 Si at 1.59 Å, 1 Fe at 1.81 Å
Volume 137.4 Å³ per formula unit, formation energy -26.66 eV per formula unit

---

### Co3YO6
Space group P-1 (No. 2), 40 atoms in the conventional cell
Cell: a = 5.672 Å, b = 6.106 Å, c = 14.376 Å, α = 81.09 °, β = 87.20 °, γ = 65.77 °
Y ×2 at 0.6709 0.6711 0.5439; neighbours 8 O at 2.28–2.45 Å
Y ×2 at 0.0522 0.9927 0.8761; neighbours 8 O at 2.24–2.46 Å
Co ×2 at 0.7007 0.1724 0.6593; neighbours 4 O at 1.77–1.89 Å
Co ×1 at 0.0000 0.5000 0.0000; neighbours 4 O at 1.82–1.87 Å
Co ×2 at 0.2025 0.1497 0.6709; neighbours 4 O at 1.79–1.85 Å
Co ×1 at 0.5000 0.5000 0.0000; neighbours 6 O at 1.88–1.94 Å
Co ×2 at 0.4450 0.3266 0.8334; neighbours 5 O at 1.78–2.39 Å
Co ×1 at 0.0000 0.0000 0.5000; neighbours 6 O at 1.92–1.96 Å
Co ×2 at 0.1751 0.6489 0.6727; neighbours 5 O at 1.84–2.43 Å
Co ×1 at 0.5000 0.0000 0.0000; neighbours 4 O at 1.76–1.87 Å
O ×2 at 0.1221 0.4414 0.5976; neighbours 2 Co at 1.81–1.91 Å, 2 Y at 2.35–2.45 Å
O ×2 at 0.7947 0.1253 0.2624; neighbours 2 Co at 1.79–1.85 Å, 1 Y at 2.24 Å
O ×2 at 0.4739 0.7965 0.9311; neighbours 2 Co at 1.76–1.88 Å, 1 Y at 2.31 Å
O ×2 at 0.6944 0.0696 0.7815; neighbours 2 Co at 1.77–1.86 Å, 1 Y at 2.34 Å
O ×2 at 0.2769 0.7150 0.4651; neighbours 2 Co at 1.83–1.92 Å, 2 Y at 2.28–2.45 Å
O ×2 at 0.7744 0.4507 0.0866; neighbours 3 Co at 1.82–1.94 Å, 1 Y at 2.45 Å
O ×2 at 0.8693 0.8716 0.6149; neighbours 3 Co at 1.84–1.96 Å, 1 Y at 2.33 Å
O ×2 at 0.4713 0.5123 0.3204; neighbours 3 Co at 1.83–2.39 Å, 1 Y at 2.37 Å
O ×2 at 0.1393 0.1654 0.9977; neighbours 2 Co at 1.87 Å, 2 Y at 2.34 Å
O ×2 at 0.2893 0.0125 0.5627; neighbours 2 Co at 1.83–1.94 Å, 2 Y at 2.35 Å
O ×2 at 0.8247 0.7052 0.2233; neighbours 3 Co at 1.85–2.43 Å, 1 Y at 2.46 Å
O ×2 at 0.6926 0.3334 0.9028; neighbours 2 Co at 1.78–1.89 Å, 1 Y at 2.31 Å
Volume 112.1 Å³ per formula unit, formation energy -17.48 eV per formula unit

---

### VI3
Space group P2_1/m (No. 11), 8 atoms in the conventional cell
Cell: a = 7.712 Å, b = 3.655 Å, c = 9.646 Å, β = 101.21 °
V ×2 at 0.1978 0.7500 0.2784; neighbours 6 I at 2.77 Å
I ×2 at 0.4018 0.2500 0.1628; neighbours 2 V at 2.78 Å
I ×2 at 0.9329 0.2500 0.1748; neighbours 2 V at 2.78 Å
I ×2 at 0.2528 0.2500 0.4990; neighbours 2 V at 2.77 Å
Volume 133.3 Å³ per formula unit, formation energy -2.03 eV per formula unit